## Reaction energies between solids at 0 K (computed)

3 SrS + CaS = Sr3CaS4
Formation energies (kJ/mol): SrS -479.6; CaS -475.2; Sr3CaS4 -1904.0.
ΔE = 1×(-1904.0) − 3×(-479.6) − 1×(-475.2) ≈ 10 ± 18 kJ/mol

3 SnS2 + 2 Na2S = Na4Sn3S8
Formation energies (kJ/mol): SnS2 -149; Na2S -372; Na4Sn3S8 -1324.
ΔE = 1×(-1324) − 3×(-149) − 2×(-372) = -133 ± 30 kJ/mol

NaF + 3 CuF2 = NaCu3F7
Formation energies (kJ/mol): NaF -576.3; CuF2 -540.1; NaCu3F7 -2204.8.
ΔE = 1×(-2204.8) − 1×(-576.3) − 3×(-540.1) ≈ -8 ± 8 kJ/mol

HfO2 + 6 BaO = Ba6HfO8
Formation energies (kJ/mol): HfO2 -1122.2; BaO -552.8; Ba6HfO8 -4475.2.
ΔE = 1×(-4475.2) − 1×(-1122.2) − 6×(-552.8) ≈ -36 ± 20 kJ/mol

Lu2Se3 + 3 La2Se3 = 2 La3LuSe6
Formation energies (kJ/mol): Lu2Se3 -1022.5; La2Se3 -1111.0; La3LuSe6 -2200.1.
ΔE = 2×(-2200.1) − 1×(-1022.5) − 3×(-1111.0) ≈ -45 ± 60 kJ/mol

HgCl2 + NaCl = NaHgCl3
Formation energies (kJ/mol): HgCl2 -230; NaCl -413; NaHgCl3 -619.
ΔE = 1×(-619) − 1×(-230) − 1×(-413) = 24 ± 4 kJ/mol

Ta2O5 + 3 SrO = Sr3Ta2O8
Formation energies (kJ/mol): Ta2O5 -2072; SrO -593; Sr3Ta2O8 -4105.
ΔE = 1×(-4105) − 1×(-2072) − 3×(-593) = -254 ± 20 kJ/mol

MoO3 + Er2O3 = Er2MoO6
Formation energies (kJ/mol): MoO3 -753; Er2O3 -1899; Er2MoO6 -2772.
ΔE = 1×(-2772) − 1×(-753) − 1×(-1899) = -120 ± 14 kJ/mol

* * *

Ga2S3 + 2 SnS -> Ga2Sn2S5
Formation energies (kJ/mol): Ga2S3 -418.4; SnS -102.4; Ga2Sn2S5 -629.1.
ΔE = 1×(-629.1) − 1×(-418.4) − 2×(-102.4) ≈ -6 ± 20 kJ/mol

5 Li2O + Sb2O5 -> 2 Li5SbO5
Formation energies (kJ/mol): Li2O -601; Sb2O5 -1018; Li5SbO5 -2259.
ΔE = 2×(-2259) − 5×(-601) − 1×(-1018) = -495 ± 40 kJ/mol

BiF3 + TlF -> TlBiF4
Formation energies (kJ/mol): BiF3 -914; TlF -326; TlBiF4 -1255.
ΔE = 1×(-1255) − 1×(-914) − 1×(-326) = -15 ± 4 kJ/mol

2 AlCl3 + NiCl2 -> NiAl2Cl8
Formation energies (kJ/mol): AlCl3 -710.6878; NiCl2 -312.4243; NiAl2Cl8 -1713.3083.
ΔE = 1×(-1713.3083) − 2×(-710.6878) − 1×(-312.4243) ≈ 20 ± 8 kJ/mol

* * *

3 B2O3 + 2 Al2O3 → Al4B6O15   -0.53 ± 0.4 eV
ZrS2 + TiS2 → ZrTiS4   0.19 ± 0.14 eV
MnTe + MgTe → MgMnTe2   0.02 ± 0.12 eV
7 Ta2O5 + Gd2O3 → 2 GdTa7O19   -2.58 ± 0.7 eV
SnI2 + RbI → RbSnI3   -0.11 ± 0.04 eV
Nb2O5 + 3 Pr2O3 → 2 Pr3NbO7   -3.11 ± 0.4 eV
2 WO3 + 3 CaO → Ca3W2O9   -1.63 ± 0.2 eV
7 Na2O + 2 MnO → Na14Mn2O9   -0.76 ± 0.4 eV
2 CsF + CaF2 → Cs2CaF4   -0.28 ± 0.05 eV
V2O5 + 3 BaO → Ba3V2O8   -6.83 ± 0.2 eV

* * *

SbCl5 + SCl4 ⟶ SbSCl9
Formation energies (kcal/mol): SbCl5 -112; SCl4 -27; SbSCl9 -153.
ΔE = 1×(-153) − 1×(-112) − 1×(-27) = -14 ± 6 kcal/mol

SbF3 + BrF5 ⟶ SbBrF8
Formation energies (kcal/mol): SbF3 -223; BrF5 -117; SbBrF8 -412.
ΔE = 1×(-412) − 1×(-223) − 1×(-117) = -72 ± 1.7 kcal/mol

Tl2Te + Y2Te3 ⟶ 2 YTlTe2
Formation energies (kcal/mol): Tl2Te -17; Y2Te3 -194; YTlTe2 -111.
ΔE = 2×(-111) − 1×(-17) − 1×(-194) = -11 ± 6 kcal/mol

MnO2 + 2 La2O3 ⟶ La4MnO8
Formation energies (kcal/mol): MnO2 -127; La2O3 -428; La4MnO8 -985.
ΔE = 1×(-985) − 1×(-127) − 2×(-428) = -2 ± 5 kcal/mol